## Ca2MnFeH5Si4O15 polymorphs (calculated, ±18 kJ/mol)

a) P-1, 297.1 Å³ per formula unit, relative energy 0.0 kJ/mol; a = 6.548 Å, b = 9.936 Å, c = 10.446 Å, α = 66.3 °, β = 73.6 °, γ = 78.5 °
   Ca: 7 O at 2.28–2.70 Å
   Mn: 6 O at 2.10–2.40 Å
   Fe: 6 O at 1.96–2.06 Å
   Si: 4 O at 1.59–1.66 Å
   H: 1 O at 0.96–1.00 Å
   O: 0 to 2 Si at 1.59–1.66 Å, 0 to 1 Mn at 2.10–2.40 Å, 0 to 3 Ca at 2.28–2.70 Å, 0 to 2 H at 0.96–1.00 Å, 0 to 2 Fe at 1.96–2.06 Å

b) P-1, 333.1 Å³ per formula unit, relative energy 1096.8 kJ/mol; a = 7.913 Å, b = 9.630 Å, c = 9.751 Å, α = 77.3 °, β = 66.9 °, γ = 83.9 °
   Ca: 6 to 7 O at 2.27–2.61 Å
   Mn: 5 O at 1.98–2.59 Å
   Fe: 5 O at 1.86–2.07 Å
   Si: 3 to 5 O at 1.58–1.79 Å, 0 to 1 H at 1.47 Å
   H: 0 to 1 O at 0.96 Å, 0 to 1 Si at 1.47 Å
   O: 0 to 2 Si at 1.58–1.79 Å, 0 to 2 Fe at 1.86–2.07 Å, 0 to 2 Ca at 2.27–2.61 Å, 0 to 1 Mn at 1.98–2.59 Å, 0 to 1 H at 0.96 Å, 0 to 1 O at 1.34 Å

c) P-1, 337.4 Å³ per formula unit, relative energy 1093.0 kJ/mol; a = 8.822 Å, b = 9.216 Å, c = 9.562 Å, α = 80.5 °, β = 65.6 °, γ = 72.6 °
   Ca: 7 to 8 O at 2.27–2.64 Å
   Mn: 4 O at 1.90–2.15 Å
   Fe: 4 O at 1.77–1.98 Å
   Si: 3 to 4 O at 1.56–1.67 Å, 0 to 1 H at 1.48 Å
   H: 0 to 1 O at 0.96 Å, 0 to 1 Si at 1.48 Å
   O: 0 to 2 Si at 1.56–1.67 Å, 0 to 2 Fe at 1.77–1.98 Å, 0 to 2 Ca at 2.27–2.64 Å, 0 to 1 Mn at 1.90–2.15 Å, 0 to 1 H at 0.96 Å, 0 to 1 O at 1.34 Å

* * *

## Ca2MnO4 polymorphs (±1.1 kcal/mol)

1) I4_1/acd, 80.2 Å³ per formula unit, relative energy 0.0 kcal/mol; a = 5.154 Å, c = 24.155 Å; origin choice 2
   Ca (0.000, 0.250, 0.051): 9 O at 2.30–2.82 Å
   Mn (0.000, 0.250, 0.375): 6 O at 1.85–1.94 Å
   O (0.500, 0.750, 0.455): 1 Mn at 1.94 Å, 5 Ca at 2.30–2.58 Å
   O (0.703, 0.953, 0.125): 2 Mn at 1.85 Å, 4 Ca at 2.33–2.82 Å
2) I4/mmm, 80.2 Å³ per formula unit, relative energy 1.8 kcal/mol; a = 3.688 Å, c = 11.796 Å
   Ca (0.500, 0.500, 0.145): 9 O at 2.27–2.62 Å
   Mn (0.000, 0.000, 0.000): 6 O at 1.84–1.92 Å
   O (0.000, 0.000, 0.837): 1 Mn at 1.92 Å, 5 Ca at 2.27–2.62 Å
   O (0.500, 0.000, 0.000): 2 Mn at 1.84 Å, 4 Ca at 2.51 Å

* * *

## Ca2MnSi2 polymorphs (±0.8 kcal/mol)

A) C2/m, 118.9 Å³ per formula unit, relative energy 0.0 kcal/mol
   Ca: 4 Si at 2.97–3.36 Å, 3 Mn at 3.33–3.83 Å, 9 Ca at 3.72–4.20 Å
   Mn: 6 Si at 2.43–2.47 Å, 6 Ca at 3.33–3.83 Å, 2 Mn at 3.72 Å
   Si: 3 Mn at 2.43–2.47 Å, 2 Si at 2.53 Å, 4 Ca at 2.97–3.36 Å
B) P2/m, 104.7 Å³ per formula unit, relative energy 16.3 kcal/mol
   Ca: 6 Si at 3.04–3.17 Å, 2 Mn at 3.07–3.26 Å, 4 Ca at 3.11–3.43 Å
   Mn: 4 Si at 2.54 Å, 4 Ca at 3.07–3.26 Å, 2 Mn at 3.27 Å
   Si: 2 Mn at 2.54 Å, 6 Ca at 3.04–3.17 Å